Relaxed crystal structures (calculated, from a machine-learned potential, ±0.7 kcal/mol per atom)

### HgC2N2Br4
Space group P-1 (No. 2), 18 atoms in the conventional cell
Cell: a = 4.043 Å, b = 9.172 Å, c = 12.759 Å, α = 90.00 °, β = 89.77 °, γ = 78.99 °
Hg ×1 at 0.5000 0.0000 0.5000
Hg ×1 at 0.5000 0.5000 0.0000
C ×2 at 0.4270 0.6511 0.3627
C ×2 at 0.5766 0.8492 0.8631
Br ×2 at 0.3026 0.4745 0.3677
Br ×2 at 0.7012 0.0258 0.8679
Br ×2 at 0.0567 0.1542 0.3966
Br ×2 at 0.9455 0.3463 0.8960
N ×2 at 0.5156 0.7642 0.3610
N ×2 at 0.4876 0.7362 0.8617
Volume 232.2 Å³ per formula unit, formation energy 33 kcal/mol

### HgCNBr3
Space group P1 (No. 1), 12 atoms in the conventional cell
Cell: a = 5.809 Å, b = 6.567 Å, c = 8.481 Å, α = 83.83 °, β = 88.54 °, γ = 88.51 °
Hg ×1 at 0.8666 0.7403 0.0999
Hg ×1 at 0.3574 0.9076 0.6934
C ×1 at 0.8484 0.7172 0.8640
C ×1 at 0.2423 0.3134 0.1796
Br ×1 at 0.3463 0.8636 0.9931
Br ×1 at 0.5489 0.3000 0.1888
Br ×1 at 0.8567 0.7788 0.3802
Br ×1 at 0.6083 0.2700 0.6417
Br ×1 at 0.0928 0.2715 0.6380
Br ×1 at 0.3550 0.7787 0.4215
N ×1 at 0.8344 0.7339 0.7269
N ×1 at 0.0430 0.3249 0.1728
Volume 160.7 Å³ per formula unit, formation energy 24 kcal/mol

### Mn2InC10BrO10
Space group P-1 (No. 2), 48 atoms in the conventional cell
Cell: a = 8.620 Å, b = 9.599 Å, c = 10.275 Å, α = 115.79 °, β = 91.13 °, γ = 94.27 °
Mn ×2 at 0.7590 0.7556 0.5916
Mn ×2 at 0.2478 0.7190 0.0715
In ×2 at 0.8417 0.9957 0.8454
C ×2 at 0.3046 0.4043 0.5830
C ×2 at 0.6013 0.2128 0.0178
C ×2 at 0.0333 0.2862 0.4285
C ×2 at 0.7262 0.6335 0.6888
C ×2 at 0.9142 0.2956 0.8194
C ×2 at 0.6983 0.4808 0.0026
C ×2 at 0.2022 0.0987 0.4798
C ×2 at 0.3826 0.7851 0.2339
C ×2 at 0.5583 0.8153 0.6287
C ×2 at 0.1118 0.6726 0.9154
Br ×2 at 0.1587 0.0461 0.9066
O ×2 at 0.1794 0.0084 0.5231
O ×2 at 0.5339 0.1771 0.6666
O ×2 at 0.5080 0.1728 0.0748
O ×2 at 0.9857 0.6978 0.2500
O ×2 at 0.9078 0.3164 0.4476
O ×2 at 0.6526 0.4935 0.3092
O ×2 at 0.2990 0.4477 0.2582
O ×2 at 0.5660 0.1506 0.3528
O ×2 at 0.3366 0.3948 0.9460
O ×2 at 0.9704 0.3601 0.1841
Volume 381.0 Å³ per formula unit, formation energy −461 kcal/mol

### InC4N4Br7
Space group P1 (No. 1), 64 atoms in the conventional cell
Cell: a = 6.185 Å, b = 16.597 Å, c = 18.212 Å, α = 81.70 °, β = 81.82 °, γ = 80.42 °
In: neighbours 1 to 2 N at 2.23–2.40 Å, 3 Br at 2.45–2.51 Å
C: neighbours 1 N at 1.16 Å, 1 Br at 1.77–1.79 Å
Br: neighbours 0 to 1 C at 1.77–1.79 Å, 0 to 1 In at 2.45–2.51 Å
N: neighbours 1 C at 1.16 Å, 0 to 1 In at 2.23–2.40 Å
Volume 452.7 Å³ per formula unit, formation energy 57 kcal/mol

### InRe2C10BrO10
Space group P2_1/c (No. 14), 192 atoms in the conventional cell
Cell: a = 10.486 Å, b = 12.807 Å, c = 25.817 Å, β = 106.63 °
In ×4 at 0.2575 0.2016 0.2688
In ×4 at 0.8216 0.7160 0.3929
Re ×4 at 0.3910 0.3342 0.5664
Re ×4 at 0.4854 0.6372 0.1738
Re ×4 at 0.9213 0.2864 0.0555
Re ×4 at 0.0563 0.2592 0.3148
C ×4 at 0.9568 0.1576 0.7502
C ×4 at 0.7416 0.1628 0.5181
C ×4 at 0.0651 0.7084 0.6420
C ×4 at 0.2477 0.1392 0.9982
C ×4 at 0.8314 0.6728 0.1254
C ×4 at 0.0332 0.9121 0.3971
C ×4 at 0.5149 0.2029 0.1386
C ×4 at 0.3730 0.4788 0.5930
C ×4 at 0.1002 0.6531 0.4865
C ×4 at 0.1354 0.7140 0.3862
C ×4 at 0.5209 0.7737 0.6164
C ×4 at 0.9914 0.8531 0.4951
C ×4 at 0.5342 0.1242 0.0360
C ×4 at 0.8244 0.6184 0.6588
C ×4 at 0.0462 0.6343 0.2214
C ×4 at 0.4229 0.4844 0.8484
C ×4 at 0.6870 0.0904 0.3731
C ×4 at 0.6131 0.6830 0.9537
C ×4 at 0.4795 0.9390 0.7408
C ×4 at 0.4112 0.7622 0.2020
Br ×4 at 0.2801 0.1535 0.6935
Br ×4 at 0.1600 0.4316 0.6824
O ×4 at 0.2465 0.4500 0.3559
O ×4 at 0.0633 0.3913 0.9774
O ×4 at 0.3635 0.6339 0.0032
O ×4 at 0.9940 0.4834 0.1301
O ×4 at 0.8892 0.0764 0.9901
O ×4 at 0.6285 0.4458 0.1388
O ×4 at 0.5856 0.2743 0.6794
O ×4 at 0.8370 0.6276 0.5406
O ×4 at 0.7629 0.8751 0.5913
O ×4 at 0.4774 0.5211 0.2800
O ×4 at 0.8330 0.1738 0.1475
O ×4 at 0.5451 0.7792 0.0848
O ×4 at 0.3630 0.9393 0.1085
O ×4 at 0.2151 0.5631 0.0972
O ×4 at 0.8682 0.1936 0.8854
O ×4 at 0.8938 0.0651 0.2566
O ×4 at 0.6182 0.9037 0.4640
O ×4 at 0.3675 0.6682 0.7184
O ×4 at 0.3824 0.9032 0.9814
O ×4 at 0.8977 0.1115 0.7134
Volume 415.2 Å³ per formula unit, formation energy −438 kcal/mol

### K2PtC4N4Br2
Space group P2_1/c (No. 14), 26 atoms in the conventional cell
Cell: a = 7.155 Å, b = 8.803 Å, c = 8.548 Å, β = 106.49 °
K ×4 at 0.9938 0.7272 0.8753
Pt ×2 at 0.5000 0.0000 0.0000
C ×4 at 0.6956 0.4518 0.7131
C ×4 at 0.7062 0.0382 0.8876
Br ×4 at 0.3981 0.2296 0.4671
N ×4 at 0.1831 0.9248 0.6675
N ×4 at 0.1671 0.5597 0.6698
Volume 258.1 Å³ per formula unit, formation energy −77 kcal/mol

Relaxed crystal structure (±0.03 eV per atom)

### K2OsCBr5O
Space group Pnma (No. 62), 40 atoms in the conventional cell
Cell: a = 13.945 Å, b = 10.647 Å, c = 7.193 Å
K ×8 at 0.6443 0.9994 0.1634; neighbours 10 Br at 3.40–3.82 Å
Os ×4 at 0.3873 0.7500 0.3175; neighbours 1 C at 1.85 Å, 5 Br at 2.50–2.57 Å
C ×4 at 0.4858 0.7500 0.4901; neighbours 1 O at 1.15 Å, 1 Os at 1.85 Å
Br ×4 at 0.2424 0.7500 0.0963; neighbours 1 Os at 2.57 Å, 4 K at 3.45–3.62 Å
Br ×8 at 0.1129 0.0157 0.8101; neighbours 1 Os at 2.50 Å, 4 K at 3.40–3.82 Å
Br ×4 at 0.9964 0.7500 0.4605; neighbours 1 Os at 2.51 Å, 4 K at 3.48–3.62 Å
Br ×4 at 0.7287 0.2500 0.4173; neighbours 1 Os at 2.50 Å, 4 K at 3.44–3.65 Å
O ×4 at 0.4578 0.2500 0.3940; neighbours 1 C at 1.15 Å
Volume 267.0 Å³ per formula unit, formation energy -10.97 eV per formula unit